Crystal structures (calculated, machine-learned potential, ±6 kJ/mol per atom)

Li3LaGa8
Space group Pmmm (No. 47), 12 atoms in the conventional cell
Cell: a = 3.182 Å, b = 4.338 Å, c = 16.004 Å
Li ×2 at 0.5000 0.0000 0.2666; neighbours 12 Ga at 2.95–2.98 Å, 2 Li at 3.18 Å
Li ×1 at 0.5000 0.5000 0.5000; neighbours 12 Ga at 2.96 Å, 2 Li at 3.18 Å
La ×1 at 0.5000 0.5000 0.0000; neighbours 4 La at 3.18–4.34 Å, 12 Ga at 3.20–3.41 Å
Ga ×2 at 0.0000 0.5000 0.1883; neighbours 3 Ga at 2.50–2.51 Å, 4 Li at 2.97 Å, 2 La at 3.41 Å
Ga ×2 at 0.0000 0.0000 0.4222; neighbours 3 Ga at 2.49 Å, 6 Li at 2.95 Å
Ga ×2 at 0.0000 0.5000 0.6556; neighbours 3 Ga at 2.50 Å, 6 Li at 2.96 Å
Ga ×2 at 0.0000 0.0000 0.8911; neighbours 2 Ga at 2.51 Å, 2 Li at 2.98 Å, 4 La at 3.20 Å
Volume 220.9 Å³ per formula unit, formation energy -363 kJ/mol

---

UCu4Al8
Space group I4/mmm (No. 139), 26 atoms in the conventional cell
Cell: a = 8.711 Å, c = 5.397 Å
U ×2 at 0.0000 0.0000 0.0000; neighbours 4 Cu at 3.06 Å, 16 Al at 3.35 Å
Al ×8 at 0.7500 0.7500 0.2500; neighbours 6 Al at 2.57–2.70 Å, 4 Cu at 2.71 Å, 2 U at 3.36 Å
Al ×8 at 0.2717 0.5000 0.0000; neighbours 6 Al at 2.57–2.81 Å, 4 Cu at 2.70–2.90 Å, 2 U at 3.35 Å
Cu ×8 at 0.8513 0.5000 0.5000; neighbours 5 Cu at 2.59–3.26 Å, 8 Al at 2.70–2.90 Å, 1 U at 3.06 Å
Volume 204.7 Å³ per formula unit, formation energy -75 kJ/mol